## RbBiF4 polymorphs (computed, ±4 kJ/mol)

1) P1, 110.1 Å³ per formula unit, energy above the lowest 1.8 kJ/mol; a = 8.520 Å, b = 8.529 Å, c = 8.539 Å, α = 90.2 °, β = 119.9 °, γ = 119.7 °
   Rb: 8 F at 2.61–3.04 Å
   Bi: 7 to 8 F at 2.11–2.79 Å
   F: 0 to 3 Bi at 2.11–2.79 Å, 0 to 4 Rb at 2.61–3.04 Å
2) P1, 105.7 Å³ per formula unit, energy above the lowest 0.0 kJ/mol; a = 4.158 Å, b = 4.191 Å, c = 20.978 Å, α = 86.4 °, β = 88.2 °, γ = 60.3 °
   Rb: 6 to 7 F at 2.79–2.86 Å
   Bi: 7 F at 2.08–2.78 Å
   F: 0 to 3 Bi at 2.08–2.78 Å, 0 to 6 Rb at 2.79–2.86 Å

---

## RbCaCl3 polymorphs (±3 kJ/mol)

A) P4mm, 151.4 Å³ per formula unit, energy above the lowest 8.4 kJ/mol; a = 5.329 Å, c = 5.330 Å
   Rb (0.500, 0.500, 0.994): 12 Cl at 3.73–3.81 Å
   Ca (0.000, 0.000, 0.487): 6 Cl at 2.66 Å
   Cl (0.000, 0.500, 0.484): 2 Ca at 2.66 Å, 4 Rb at 3.73–3.81 Å
   Cl (0.000, 0.000, 0.986): 2 Ca at 2.66 Å, 4 Rb at 3.77 Å
B) Cm, 151.3 Å³ per formula unit, energy above the lowest 8.4 kJ/mol; a = 7.534 Å, b = 7.538 Å, c = 5.328 Å, β = 90.0 °
   Rb (0.502, 0.500, 0.006): 12 Cl at 3.73–3.81 Å
   Ca (1.000, 0.500, 0.512): 6 Cl at 2.66 Å
   Cl (0.250, 0.749, 0.515): 2 Ca at 2.66 Å, 4 Rb at 3.73–3.81 Å
   Cl (0.998, 0.500, 0.013): 2 Ca at 2.66 Å, 4 Rb at 3.73–3.80 Å
C) R3c, 148.1 Å³ per formula unit, energy above the lowest 0.0 kJ/mol; a = 7.550 Å, c = 17.997 Å
   Rb (0.000, 0.000, 0.743): 9 Cl at 3.27–3.78 Å
   Ca (0.000, 0.000, 0.994): 6 Cl at 2.69 Å
   Cl (0.334, 0.100, 0.412): 2 Ca at 2.69 Å, 3 Rb at 3.27–3.78 Å

---

## RbCaI3 polymorphs

1) P4mm, 226.6 Å³ per formula unit, relative energy 35.0 kJ/mol
   Rb: 8 I at 3.93–4.33 Å
   Ca: 6 I at 3.04–3.07 Å
   I: 2 Ca at 3.05 Å, 2 Rb at 3.93 Å
   I: 2 Ca at 3.04–3.07 Å, 4 Rb at 4.33 Å

2) Pnma, 201.9 Å³ per formula unit, relative energy 0.0 kJ/mol
   Rb: 9 I at 3.72–4.34 Å
   Ca: 6 I at 3.03–3.15 Å
   I: 2 Ca at 3.12 Å, 3 Rb at 3.76–3.98 Å
   I: 3 Ca at 3.14 Å, 2 Rb at 3.80–4.34 Å
   I: 1 Ca at 3.03 Å, 4 Rb at 3.72 Å

---

## RbCaMg6 polymorphs (±7 meV/atom)

A) Pm, 246.9 Å³ per formula unit, energy above the lowest 0 meV/atom; a = 6.131 Å, b = 4.997 Å, c = 8.063 Å, β = 92.1 °
   Rb (0.829, 0.000, 0.462): 14 Mg at 3.57–4.40 Å, 2 Ca at 3.99–4.32 Å, 2 Rb at 5.00 Å
   Ca (0.310, 0.000, 0.810): 11 Mg at 3.40–3.85 Å, 2 Rb at 3.99–4.32 Å
   Mg (0.315, 0.000, 0.232): 7 Mg at 3.06–3.52 Å, 1 Ca at 3.40 Å, 2 Rb at 3.57–3.60 Å
   Mg (0.812, 0.000, 0.007): 7 Mg at 3.04–3.52 Å, 2 Ca at 3.41–3.50 Å, 2 Rb at 3.67–4.40 Å
   Mg (0.074, 0.500, 0.096): 8 Mg at 3.00–3.50 Å, 2 Ca at 3.73 Å, 2 Rb at 4.19 Å
   Mg (0.754, 0.500, 0.782): 5 Mg at 3.04–3.40 Å, 2 Rb at 3.63 Å, 2 Ca at 3.70 Å
   Mg (0.342, 0.500, 0.487): 5 Mg at 3.24–3.50 Å, 2 Ca at 3.62 Å, 4 Rb at 3.91–4.01 Å
   Mg (0.563, 0.500, 0.125): 8 Mg at 3.00–3.27 Å, 2 Ca at 3.85 Å, 2 Rb at 4.00 Å

B) Amm2, 238.1 Å³ per formula unit, energy above the lowest 99 meV/atom; a = 5.505 Å, b = 7.370 Å, c = 11.738 Å
   Rb (0.500, 0.500, 0.131): 12 Mg at 3.32–4.23 Å, 2 Ca at 3.66 Å
   Ca (0.000, 0.500, 0.336): 10 Mg at 3.31–3.69 Å, 2 Rb at 3.66 Å
   Mg (0.000, 0.794, 0.091): 7 Mg at 3.04–3.50 Å, 2 Ca at 3.35–3.60 Å, 2 Rb at 3.53 Å
   Mg (0.000, 0.500, 0.857): 10 Mg at 3.44–3.50 Å, 2 Ca at 3.69 Å, 2 Rb at 4.23 Å
   Mg (0.500, 0.778, 0.907): 6 Mg at 3.28–3.50 Å, 2 Ca at 3.31 Å, 2 Rb at 3.32–3.64 Å
   Mg (0.500, 0.500, 0.680): 8 Mg at 3.32–3.44 Å, 2 Rb at 3.73 Å

---

## RbClO4 polymorphs (±0.9 kcal/mol)

a) C2/c, 100.5 Å³ per formula unit, energy above the lowest 1.7 kcal/mol; a = 7.444 Å, b = 7.444 Å, c = 7.256 Å, β = 90.3 °
   Rb (0.000, 0.249, 0.250): 12 O at 3.03–3.12 Å, 6 Cl at 3.63–3.72 Å
   Cl (0.500, 0.751, 0.750): 4 O at 1.44 Å, 6 Rb at 3.63–3.72 Å
   O (0.388, 0.863, 0.635): 1 Cl at 1.44 Å, 3 Rb at 3.04–3.12 Å
   O (0.112, 0.139, 0.636): 1 Cl at 1.44 Å, 3 Rb at 3.03–3.12 Å
b) Pnma, 96.2 Å³ per formula unit, energy above the lowest 0.0 kcal/mol; a = 9.148 Å, b = 5.692 Å, c = 7.387 Å
   Rb (0.182, 0.750, 0.339): 12 O at 2.93–3.51 Å, 6 Cl at 3.63–4.05 Å
   Cl (0.068, 0.750, 0.809): 4 O at 1.43 Å, 6 Rb at 3.63–4.05 Å
   O (0.920, 0.044, 0.304): 1 Cl at 1.45 Å, 3 Rb at 2.93–3.03 Å
   O (0.430, 0.750, 0.599): 1 Cl at 1.43 Å, 3 Rb at 2.98–3.51 Å
   O (0.687, 0.750, 0.562): 1 Cl at 1.44 Å, 3 Rb at 2.96–3.17 Å
c) F-43m, 106.0 Å³ per formula unit, energy above the lowest 5.2 kcal/mol; a = 7.513 Å
   Rb (0.250, 0.250, 0.750): 12 O at 3.15 Å, 6 Cl at 3.76 Å
   Cl (0.250, 0.750, 0.750): 4 O at 1.44 Å, 6 Rb at 3.76 Å
   O (0.639, 0.361, 0.639): 1 Cl at 1.44 Å, 3 Rb at 3.15 Å

---

## RbCoBr3 polymorphs (±3 kJ/mol)

a) P3c1, 144.3 Å³ per formula unit, energy above the lowest 0.0 kJ/mol
   Rb: 12 Br at 3.62–3.98 Å
   Co: 6 Br at 2.58 Å
   Co: 6 Br at 2.58 Å
   Co: 6 Br at 2.58 Å
   Br: 2 Co at 2.58 Å, 4 Rb at 3.66–3.94 Å
   Br: 2 Co at 2.58 Å, 4 Rb at 3.62–3.98 Å
   Br: 2 Co at 2.58 Å, 4 Rb at 3.65–3.85 Å
b) P-3c1, 144.1 Å³ per formula unit, energy above the lowest 0.0 kJ/mol
   Rb: 12 Br at 3.63–3.96 Å
   Co: 6 Br at 2.58 Å
   Co: 6 Br at 2.58 Å
   Br: 2 Co at 2.58 Å, 4 Rb at 3.63–3.96 Å
   Br: 2 Co at 2.58 Å, 4 Rb at 3.64–3.79 Å
c) P6_3/mmc, 144.2 Å³ per formula unit, energy above the lowest 0.1 kJ/mol
   Rb: 12 Br at 3.65–3.79 Å
   Co: 6 Br at 2.58 Å
   Br: 2 Co at 2.58 Å, 4 Rb at 3.65–3.79 Å
d) P6_3cm, 144.1 Å³ per formula unit, energy above the lowest 0.0 kJ/mol
   Rb: 12 Br at 3.61–3.99 Å
   Co: 6 Br at 2.58 Å
   Co: 6 Br at 2.58 Å
   Br: 2 Co at 2.58 Å, 4 Rb at 3.65–3.89 Å
   Br: 2 Co at 2.58 Å, 4 Rb at 3.61–3.99 Å